## Relaxed crystal structures (computed, ±0.05 eV per atom)

LiBa2Ni2O6
Space group Cm (No. 8), 22 atoms in the conventional cell
Cell: a = 9.854 Å, b = 5.367 Å, c = 6.921 Å, β = 130.82 °
Ba ×2 at 0.8689 0.5000 0.6214; neighbours 9 O at 2.52–3.19 Å
Ba ×2 at 0.0710 0.5000 0.3470; neighbours 11 O at 2.67–3.32 Å
Li ×2 at 0.1798 0.0000 0.8811; neighbours 5 O at 1.83–2.23 Å
Ni ×2 at 0.4988 0.5000 0.0036; neighbours 6 O at 1.84–1.95 Å
Ni ×2 at 0.7660 0.0000 0.0527; neighbours 5 O at 1.89–1.98 Å
O ×4 at 0.3136 0.2734 0.8949; neighbours 2 Ni at 1.89 Å, 1 Li at 1.93 Å, 3 Ba at 2.72–3.12 Å
O ×4 at 0.6891 0.2567 0.1512; neighbours 2 Ni at 1.90–1.94 Å, 1 Li at 2.23 Å, 4 Ba at 2.67–3.32 Å
O ×2 at 0.9359 0.0000 0.6877; neighbours 1 Li at 1.83 Å, 1 Ni at 1.84 Å, 3 Ba at 2.72 Å
O ×2 at 0.0315 0.0000 0.3142; neighbours 2 Ni at 1.95–1.98 Å, 3 Ba at 2.52–2.70 Å
Volume 138.5 Å³ per formula unit, formation energy -20.04 eV per formula unit

---

LiSrPrTeO6
Space group Pc (No. 7), 20 atoms in the conventional cell
Cell: a = 5.561 Å, b = 5.645 Å, c = 9.585 Å, β = 125.29 °
Sr ×2 at 0.7448 0.7167 0.7506; neighbours 12 O at 2.48–3.28 Å
Li ×2 at 0.5020 0.2593 0.4999; neighbours 6 O at 2.08–2.18 Å
Pr ×2 at 0.2629 0.8005 0.2532; neighbours 10 O at 2.39–3.27 Å, 1 Te at 3.24 Å
Te ×2 at 0.9997 0.7460 0.4999; neighbours 6 O at 1.91 Å, 1 Pr at 3.24 Å
O ×2 at 0.6783 0.5566 0.4577; neighbours 1 Te at 1.92 Å, 1 Li at 2.10 Å, 1 Pr at 2.42 Å, 2 Sr at 2.70–2.76 Å
O ×2 at 0.3018 0.9518 0.5316; neighbours 1 Te at 1.92 Å, 1 Li at 2.18 Å, 2 Sr at 2.50–3.27 Å, 2 Pr at 2.65–2.69 Å
O ×2 at 0.7584 0.0158 0.4619; neighbours 1 Te at 1.92 Å, 1 Li at 2.16 Å, 2 Sr at 2.49–3.28 Å, 2 Pr at 2.59–2.77 Å
O ×2 at 0.2294 0.4671 0.5439; neighbours 1 Te at 1.91 Å, 1 Li at 2.14 Å, 1 Pr at 2.43 Å, 2 Sr at 2.74 Å
O ×2 at 0.8471 0.2671 0.7623; neighbours 1 Te at 1.92 Å, 1 Li at 2.11 Å, 2 Pr at 2.39–3.22 Å, 2 Sr at 2.59–3.15 Å
O ×2 at 0.1756 0.2259 0.2390; neighbours 1 Te at 1.91 Å, 1 Li at 2.08 Å, 2 Pr at 2.44–3.27 Å, 2 Sr at 2.48–3.12 Å
Volume 122.8 Å³ per formula unit, formation energy -26.14 eV per formula unit

---

Fe2Ni4Al27
Space group P1 (No. 1), 66 atoms in the conventional cell
Cell: a = 6.209 Å, b = 6.262 Å, c = 25.681 Å, α = 90.05 °, β = 95.04 °, γ = 90.03 °
Al: neighbours 0 to 2 Fe at 2.36–2.50 Å, 7 to 10 Al at 2.64–3.01 Å, 0 to 2 Ni at 2.39–2.58 Å
Fe: neighbours 9 Al at 2.36–2.50 Å
Ni: neighbours 9 Al at 2.39–2.58 Å
Volume 497.3 Å³ per formula unit, formation energy -9.06 eV per formula unit

---

SmPdSn
Space group Pnma (No. 62), 12 atoms in the conventional cell
Cell: a = 7.281 Å, b = 4.623 Å, c = 7.873 Å
Sm ×4 at 0.0109 0.2500 0.7972; neighbours 6 Pd at 3.08–3.39 Å, 6 Sn at 3.20–3.31 Å, 6 Sm at 3.72–4.62 Å
Sn ×4 at 0.6891 0.2500 0.0867; neighbours 4 Pd at 2.68–2.86 Å, 6 Sm at 3.20–3.31 Å
Pd ×4 at 0.2969 0.2500 0.0852; neighbours 4 Sn at 2.68–2.86 Å, 6 Sm at 3.08–3.39 Å
Volume 66.3 Å³ per formula unit, formation energy -3.16 eV per formula unit

---

Er4MnGe8
Space group Pmm2 (No. 25), 13 atoms in the conventional cell
Cell: a = 3.928 Å, b = 4.061 Å, c = 16.002 Å
Er ×1 at 0.0000 0.5000 0.0978; neighbours 10 Ge at 2.90–3.23 Å, 1 Mn at 3.52 Å, 6 Er at 3.79–4.06 Å
Er ×1 at 0.0000 0.0000 0.6123; neighbours 10 Ge at 2.91–3.08 Å, 6 Er at 3.93–4.06 Å
Er ×1 at 0.5000 0.0000 0.3992; neighbours 10 Ge at 3.03–3.40 Å, 4 Mn at 3.11 Å, 6 Er at 3.93–4.06 Å
Er ×1 at 0.5000 0.5000 0.8950; neighbours 10 Ge at 2.92–3.15 Å, 6 Er at 3.79–4.06 Å
Mn ×1 at 0.0000 0.5000 0.3180; neighbours 5 Ge at 2.39–2.44 Å, 5 Er at 3.11–3.52 Å
Ge ×1 at 0.0000 0.5000 0.4675; neighbours 1 Mn at 2.39 Å, 2 Ge at 2.55 Å, 6 Er at 3.03–3.08 Å
Ge ×1 at 0.0000 0.0000 0.9410; neighbours 2 Ge at 2.58 Å, 6 Er at 2.92–3.23 Å
Ge ×1 at 0.5000 0.0000 0.0455; neighbours 2 Ge at 2.58 Å, 6 Er at 2.95–3.15 Å
Ge ×1 at 0.5000 0.5000 0.5693; neighbours 2 Ge at 2.55 Å, 6 Er at 2.91–3.40 Å
Ge ×1 at 0.0000 0.0000 0.2333; neighbours 2 Mn at 2.44 Å, 4 Ge at 2.82 Å, 4 Er at 2.97–3.30 Å
Ge ×1 at 0.0000 0.5000 0.7508; neighbours 4 Ge at 2.83 Å, 4 Er at 3.00–3.03 Å
Ge ×1 at 0.5000 0.5000 0.2313; neighbours 2 Mn at 2.40 Å, 4 Ge at 2.82 Å, 4 Er at 2.90–3.37 Å
Ge ×1 at 0.5000 0.0000 0.7570; neighbours 4 Ge at 2.83 Å, 4 Er at 3.00–3.04 Å
Volume 255.2 Å³ per formula unit, formation energy -8.20 eV per formula unit

---

LiNdBO4
Space group P2_1 (No. 4), 14 atoms in the conventional cell
Cell: a = 4.861 Å, b = 6.627 Å, c = 4.932 Å, β = 106.22 °
Li ×2 at 0.4597 0.8021 0.4416; neighbours 4 O at 1.89–2.00 Å
Nd ×2 at 0.8388 0.0645 0.1234; neighbours 8 O at 2.32–3.12 Å
B ×2 at 0.8036 0.6029 0.2982; neighbours 4 O at 1.43–1.50 Å
O ×2 at 0.6177 0.7484 0.1161; neighbours 1 B at 1.45 Å, 1 Li at 2.00 Å, 2 Nd at 2.35–2.52 Å
O ×2 at 0.8695 0.4224 0.1438; neighbours 1 B at 1.50 Å, 2 Nd at 2.38 Å
O ×2 at 0.1147 0.6548 0.3682; neighbours 1 B at 1.49 Å, 1 Li at 1.89 Å, 3 Nd at 2.53–3.12 Å
O ×2 at 0.2847 0.0614 0.4543; neighbours 1 B at 1.43 Å, 2 Li at 1.93–2.00 Å, 1 Nd at 2.32 Å
Volume 76.3 Å³ per formula unit, formation energy -18.62 eV per formula unit

---

KO2
Space group P4/mmm (No. 123), 3 atoms in the conventional cell
Cell: a = 3.857 Å, c = 6.246 Å
K ×1 at 0.0000 0.0000 0.5000; neighbours 6 O at 2.73–3.12 Å
O ×1 at 0.5000 0.5000 0.5000; neighbours 4 K at 2.73 Å
O ×1 at 0.0000 0.0000 0.0000; neighbours 2 K at 3.12 Å
Volume 92.9 Å³ per formula unit, formation energy 1.24 eV per formula unit
Same arrangement of atoms: RbO2

---

Na5LiFe2C2P2O14
Space group Pc (No. 7), 52 atoms in the conventional cell
Cell: a = 8.804 Å, b = 6.533 Å, c = 10.195 Å, β = 90.50 °
Na ×2 at 0.0816 0.9952 0.1205; neighbours 6 O at 2.28–2.69 Å
Na ×2 at 0.2606 0.7505 0.3732; neighbours 7 O at 2.23–2.67 Å
Na ×2 at 0.2627 0.2477 0.3777; neighbours 7 O at 2.24–2.89 Å
Na ×2 at 0.7403 0.2423 0.1221; neighbours 7 O at 2.30–2.91 Å
Na ×2 at 0.9167 0.5091 0.3801; neighbours 6 O at 2.31–2.64 Å
Li ×2 at 0.7097 0.7091 0.1035; neighbours 4 O at 2.06–2.14 Å
Fe ×2 at 0.3526 0.4906 0.1100; neighbours 6 O at 2.05–2.36 Å
Fe ×2 at 0.6523 0.0062 0.3894; neighbours 6 O at 2.05–2.24 Å
P ×2 at 0.4197 0.9869 0.1518; neighbours 4 O at 1.53–1.55 Å
P ×2 at 0.5886 0.5063 0.3521; neighbours 4 O at 1.53–1.55 Å
C ×2 at 0.0520 0.5028 0.1338; neighbours 3 O at 1.28 Å
C ×2 at 0.9437 0.0053 0.3659; neighbours 3 O at 1.28 Å
O ×2 at 0.0885 0.0001 0.3570; neighbours 1 C at 1.28 Å, 4 Na at 2.23–2.69 Å
O ×2 at 0.1213 0.4923 0.0230; neighbours 1 C at 1.29 Å, 1 Fe at 2.21 Å, 3 Na at 2.31–2.58 Å
O ×2 at 0.1322 0.4905 0.2398; neighbours 1 C at 1.29 Å, 1 Fe at 2.36 Å, 3 Na at 2.39–2.45 Å
O ×2 at 0.3165 0.8023 0.1181; neighbours 1 P at 1.55 Å, 1 Fe at 2.06 Å, 3 Na at 2.42–2.67 Å
O ×2 at 0.3316 0.1781 0.1052; neighbours 1 P at 1.54 Å, 1 Fe at 2.05 Å, 3 Na at 2.49–2.89 Å
O ×2 at 0.4402 0.9989 0.3019; neighbours 1 P at 1.54 Å, 1 Fe at 2.06 Å, 2 Na at 2.38 Å
O ×2 at 0.4317 0.5013 0.4144; neighbours 1 P at 1.53 Å, 1 Fe at 2.12 Å, 2 Na at 2.25 Å
O ×2 at 0.5752 0.9662 0.0875; neighbours 1 P at 1.53 Å, 1 Li at 2.06 Å, 1 Fe at 2.14 Å, 1 Na at 2.34 Å
O ×2 at 0.5712 0.5039 0.2008; neighbours 1 P at 1.55 Å, 1 Li at 2.07 Å, 1 Fe at 2.13 Å, 1 Na at 2.41 Å
O ×2 at 0.6846 0.3220 0.3985; neighbours 1 P at 1.54 Å, 1 Fe at 2.08 Å, 1 Li at 2.11 Å, 2 Na at 2.39–2.91 Å
O ×2 at 0.6801 0.6953 0.3942; neighbours 1 P at 1.53 Å, 1 Fe at 2.05 Å, 2 Na at 2.41 Å
O ×2 at 0.8595 0.0184 0.2629; neighbours 1 C at 1.28 Å, 1 Fe at 2.24 Å, 2 Na at 2.30–2.45 Å
O ×2 at 0.8796 0.9968 0.4787; neighbours 1 C at 1.29 Å, 1 Fe at 2.19 Å, 2 Na at 2.28–2.47 Å
O ×2 at 0.9074 0.5244 0.1379; neighbours 1 C at 1.28 Å, 1 Li at 2.14 Å, 3 Na at 2.36–2.64 Å
Volume 293.2 Å³ per formula unit, formation energy -56.68 eV per formula unit

---

## Relaxed crystal structures (±0.07 eV per atom)

NpRh2In
Space group Fm-3m (No. 225), 16 atoms in the conventional cell
Cell: a = 6.607 Å
Np ×4 at 0.0000 0.0000 0.5000
In ×4 at 0.0000 0.0000 0.0000
Rh ×8 at 0.2500 0.2500 0.7500
Volume 72.1 Å³ per formula unit, formation energy -2.33 eV per formula unit
Same arrangement of atoms: YbZrRh2, TmPaRu2, YbPaIr2, HoRh2Cd

---

LiNi2S4
Space group Cc (No. 9), 28 atoms in the conventional cell
Cell: a = 7.650 Å, b = 10.750 Å, c = 5.720 Å, β = 118.78 °
Li ×4 at 0.0001 0.9971 0.0032
Ni ×4 at 0.5002 0.9208 0.7500
Ni ×4 at 0.7497 0.7501 0.4990
S ×4 at 0.0642 0.7580 0.5328
S ×4 at 0.9352 0.7574 0.9652
S ×4 at 0.7883 0.4491 0.9199
S ×4 at 0.7120 0.9491 0.5799
Volume 103.1 Å³ per formula unit, formation energy -3.24 eV per formula unit

---

CrCoTe
Space group F-43m (No. 216), 12 atoms in the conventional cell
Cell: a = 5.853 Å
Cr ×4 at 0.5000 0.5000 0.0000
Co ×4 at 0.7500 0.2500 0.7500
Te ×4 at 0.5000 0.5000 0.5000
Volume 50.1 Å³ per formula unit, formation energy 0.05 eV per formula unit
Same arrangement of atoms: TiPdSi, LiCaSb, MnRhSb, TiRhAs

---

Ba2Cu3DyO7
Space group Pmmm (No. 47), 13 atoms in the conventional cell
Cell: a = 3.805 Å, b = 3.869 Å, c = 11.605 Å
Ba ×2 at 0.5000 0.0000 0.1827
Dy ×1 at 0.5000 0.0000 0.5000
Cu ×2 at 0.0000 0.5000 0.3550
Cu ×1 at 0.0000 0.5000 0.0000
O ×2 at 0.0000 0.5000 0.1593
O ×2 at 0.5000 0.5000 0.6213
O ×1 at 0.0000 0.0000 0.0000
O ×2 at 0.0000 0.0000 0.3783
Volume 170.8 Å³ per formula unit, formation energy -27.37 eV per formula unit

---

CoMnU2Se6
Space group C2/m (No. 12), 20 atoms in the conventional cell
Cell: a = 12.129 Å, b = 3.909 Å, c = 9.056 Å, β = 90.15 °
U ×4 at 0.7556 0.5000 0.7574
Mn ×2 at 0.5000 0.0000 0.5000
Co ×2 at 0.0000 0.5000 0.0000
Se ×4 at 0.8536 0.0000 0.5561
Se ×4 at 0.8634 0.0000 0.9470
Se ×4 at 0.5833 0.0000 0.7595
Volume 214.7 Å³ per formula unit, formation energy -11.78 eV per formula unit

---

NaSr2Ta3O9
Space group P-3m1 (No. 164), 15 atoms in the conventional cell
Cell: a = 5.644 Å, c = 6.914 Å
Na ×1 at 0.0000 0.0000 0.0000
Sr ×2 at 0.6667 0.3333 0.3276
Ta ×1 at 0.0000 0.0000 0.5000
Ta ×2 at 0.6667 0.3333 0.8352
O ×6 at 0.8316 0.1684 0.6631
O ×3 at 0.5000 0.5000 0.0000
Volume 190.8 Å³ per formula unit, formation energy -46.28 eV per formula unit
Same arrangement of atoms: BaCo3La2O9, NaLa2Mn3O9, KSr2Bi3O9, K2BaBi3O9